## Relaxed crystal structures (calculated, ±1.5 kcal/mol per atom)

### Na3SrTiNb3O12
Space group P1 (No. 1), 20 atoms in the conventional cell
Cell: a = 6.726 Å, b = 6.741 Å, c = 6.750 Å, α = 109.41 °, β = 109.05 °, γ = 109.75 °
Na ×1 at 0.9994 0.0330 0.5305; neighbours 8 O at 2.33–2.94 Å
Na ×1 at 0.5321 0.0030 0.0355; neighbours 8 O at 2.35–2.98 Å
Na ×1 at 0.0241 0.5207 0.0016; neighbours 10 O at 2.36–3.03 Å
Sr ×1 at 0.5056 0.5071 0.5087; neighbours 12 O at 2.60–2.87 Å
Ti ×1 at 0.0236 0.5287 0.5229; neighbours 6 O at 1.83–2.16 Å
Nb ×1 at 0.0133 0.0111 0.0169; neighbours 6 O at 1.86–2.10 Å
Nb ×1 at 0.5069 0.0121 0.5193; neighbours 6 O at 1.89–2.11 Å
Nb ×1 at 0.5171 0.5056 0.0168; neighbours 6 O at 1.85–2.15 Å
O ×1 at 0.7041 0.4275 0.2119; neighbours 1 Nb at 1.85 Å, 1 Ti at 2.15 Å, 2 Na at 2.35–2.95 Å, 1 Sr at 2.76 Å
O ×1 at 0.2785 0.9964 0.2094; neighbours 2 Nb at 1.89–2.09 Å, 2 Na at 2.36–2.63 Å, 1 Sr at 2.84 Å
O ×1 at 0.7667 0.6999 0.9724; neighbours 2 Nb at 1.93–2.04 Å, 2 Na at 2.42–2.98 Å, 1 Sr at 2.60 Å
O ×1 at 0.7645 0.2727 0.5496; neighbours 1 Nb at 1.90 Å, 1 Ti at 2.10 Å, 3 Na at 2.51–2.85 Å, 1 Sr at 2.73 Å
O ×1 at 0.4199 0.2155 0.6987; neighbours 2 Nb at 1.89–2.07 Å, 1 Na at 2.33 Å, 1 Sr at 2.69 Å
O ×1 at 0.9782 0.7669 0.6994; neighbours 1 Ti at 1.84 Å, 1 Nb at 2.10 Å, 2 Na at 2.41–3.03 Å, 1 Sr at 2.63 Å
O ×1 at 0.9991 0.2102 0.2737; neighbours 1 Nb at 1.86 Å, 1 Ti at 2.16 Å, 2 Na at 2.41–2.58 Å, 1 Sr at 2.81 Å
O ×1 at 0.5579 0.7705 0.2760; neighbours 2 Nb at 1.90–2.11 Å, 3 Na at 2.45–2.94 Å, 1 Sr at 2.75 Å
O ×1 at 0.2742 0.5568 0.7667; neighbours 1 Ti at 1.83 Å, 1 Nb at 2.15 Å, 3 Na at 2.48–2.89 Å, 1 Sr at 2.70 Å
O ×1 at 0.7041 0.9821 0.7694; neighbours 2 Nb at 1.90–2.10 Å, 3 Na at 2.43–3.00 Å, 1 Sr at 2.64 Å
O ×1 at 0.2118 0.2782 0.9951; neighbours 2 Nb at 1.93–2.03 Å, 2 Na at 2.38–2.58 Å, 1 Sr at 2.87 Å
O ×1 at 0.2189 0.7021 0.4257; neighbours 1 Ti at 1.89 Å, 1 Nb at 2.03 Å, 1 Na at 2.36 Å, 1 Sr at 2.69 Å
Volume 236.2 Å³ per formula unit, formation energy -1340 kcal/mol

---

### UZrAl4
Space group F-43m (No. 216), 24 atoms in the conventional cell
Cell: a = 7.664 Å
Zr ×4 at 0.5000 0.5000 0.5000; neighbours 12 Al at 3.18 Å, 4 U at 3.32 Å
U ×4 at 0.2500 0.2500 0.2500; neighbours 12 Al at 3.18 Å, 4 Zr at 3.32 Å
Al ×16 at 0.1249 0.3751 0.6249; neighbours 6 Al at 2.71 Å, 3 U at 3.18 Å, 3 Zr at 3.18 Å
Volume 112.5 Å³ per formula unit, formation energy -49 kcal/mol

---

### Rb2FeH2C5N6O2
Space group C2/c (No. 15), 144 atoms in the conventional cell
Cell: a = 13.922 Å, b = 10.107 Å, c = 17.889 Å, β = 111.62 °
Rb ×8 at 0.4629 0.6033 0.8737; neighbours 1 O at 2.91 Å, 7 N at 2.96–3.64 Å
Rb ×8 at 0.8353 0.5850 0.1578; neighbours 1 O at 2.91 Å, 6 N at 2.95–3.39 Å
Fe ×8 at 0.3016 0.9433 0.9305; neighbours 1 N at 1.66 Å, 5 C at 1.93 Å
H ×8 at 0.1174 0.2109 0.1155; neighbours 1 O at 0.96 Å
H ×8 at 0.1435 0.2143 0.2071; neighbours 1 O at 0.97 Å
C ×8 at 0.1980 0.9499 0.9781; neighbours 1 N at 1.16 Å, 1 Fe at 1.93 Å
C ×8 at 0.3899 0.9457 0.8687; neighbours 1 N at 1.16 Å, 1 Fe at 1.93 Å
C ×8 at 0.2033 0.0510 0.8483; neighbours 1 N at 1.16 Å, 1 Fe at 1.93 Å
C ×8 at 0.2338 0.7933 0.8655; neighbours 1 N at 1.17 Å, 1 Fe at 1.93 Å
C ×8 at 0.3557 0.1126 0.9761; neighbours 1 N at 1.17 Å, 1 Fe at 1.93 Å
N ×8 at 0.8837 0.3606 0.0083; neighbours 1 O at 1.13 Å, 1 Fe at 1.66 Å
N ×8 at 0.6365 0.4533 0.0079; neighbours 1 C at 1.16 Å, 3 Rb at 2.98–3.34 Å
N ×8 at 0.4452 0.9386 0.8333; neighbours 1 C at 1.16 Å, 3 Rb at 2.95–3.45 Å
N ×8 at 0.1422 0.1199 0.8032; neighbours 1 C at 1.16 Å, 3 Rb at 2.96–3.19 Å
N ×8 at 0.1957 0.7037 0.8243; neighbours 1 C at 1.17 Å, 2 Rb at 2.98–3.64 Å
N ×8 at 0.8900 0.7146 0.0035; neighbours 1 C at 1.17 Å, 2 Rb at 3.02–3.39 Å
O ×8 at 0.9380 0.3118 0.0649; neighbours 1 N at 1.13 Å
O ×8 at 0.1351 0.1554 0.1625; neighbours 2 H at 0.96 Å, 2 Rb at 2.91 Å
Volume 292.5 Å³ per formula unit, formation energy -100 kcal/mol

---

### MgCo5O8
Space group P-1 (No. 2), 14 atoms in the conventional cell
Cell: a = 5.483 Å, b = 5.937 Å, c = 5.937 Å, α = 66.08 °, β = 86.69 °, γ = 67.70 °
Mg ×1 at 0.0000 0.5000 0.0000; neighbours 6 O at 2.05–2.10 Å
Co ×2 at 0.2721 0.4222 0.5605; neighbours 5 O at 1.78–2.15 Å
Co ×2 at 0.2720 0.9243 0.0583; neighbours 5 O at 1.78–2.15 Å
Co ×1 at 0.0000 0.0000 0.5000; neighbours 6 O at 2.04–2.09 Å
O ×2 at 0.6718 0.2488 0.5837; neighbours 4 Co at 1.93–2.04 Å
O ×2 at 0.3316 0.2513 0.9160; neighbours 3 Co at 1.92–2.01 Å, 1 Mg at 2.05 Å
O ×2 at 0.8915 0.1690 0.1179; neighbours 3 Co at 1.78–2.15 Å, 1 Mg at 2.10 Å
O ×2 at 0.1093 0.3278 0.3851; neighbours 3 Co at 1.78–2.15 Å, 1 Mg at 2.10 Å
Volume 162.4 Å³ per formula unit, formation energy -445 kcal/mol

---

### HoHfOs2
Space group Fm-3m (No. 225), 16 atoms in the conventional cell
Cell: a = 6.580 Å
Ho ×4 at 0.5000 0.0000 0.5000; neighbours 8 Os at 2.85 Å, 6 Hf at 3.29 Å, 12 Ho at 4.65 Å
Hf ×4 at 0.5000 0.5000 0.5000; neighbours 8 Os at 2.85 Å, 6 Ho at 3.29 Å
Os ×8 at 0.7500 0.2500 0.7500; neighbours 4 Hf at 2.85 Å, 4 Ho at 2.85 Å, 6 Os at 3.29 Å
Volume 71.2 Å³ per formula unit, formation energy -35 kcal/mol

---

### SrIn2
Space group P6_3/mmc (No. 194), 6 atoms in the conventional cell
Cell: a = 4.984 Å, c = 7.971 Å
Sr ×2 at 0.0000 0.0000 0.7500; neighbours 12 In at 3.30–3.72 Å, 2 Sr at 3.99 Å
In ×4 at 0.3333 0.6667 0.9537; neighbours 4 In at 2.97–3.25 Å, 6 Sr at 3.30–3.72 Å
Volume 85.8 Å³ per formula unit, formation energy -39 kcal/mol

* * *

## Relaxed crystal structures (±0.05 eV/atom)

NaCo11O17
Space group P6_3/mmc (No. 194), 58 atoms in the conventional cell
Cell: a = 5.657 Å, c = 22.708 Å
Na ×2 at 0.6667 0.3333 0.2500
Co ×12 at 0.8343 0.6685 0.1033
Co ×4 at 0.6667 0.3333 0.6730
Co ×4 at 0.6667 0.3333 0.5253
Co ×2 at 0.0000 0.0000 0.5000
O ×12 at 0.8516 0.7033 0.5537
O ×12 at 0.4894 0.5106 0.8529
O ×2 at 0.6667 0.3333 0.7500
O ×4 at 0.0000 0.0000 0.6449
O ×4 at 0.6667 0.3333 0.0593
Volume 314.6 Å³ per formula unit, formation energy -1.255 eV/atom

---

Mg14ZrV
Space group Amm2 (No. 38), 32 atoms in the conventional cell
Cell: a = 10.147 Å, b = 6.230 Å, c = 11.111 Å
Mg ×2 at 0.0000 0.5000 0.6662
Mg ×2 at 0.0000 0.0000 0.6676
Mg ×4 at 0.5000 0.7546 0.4218
Mg ×4 at 0.0000 0.7484 0.4172
Mg ×8 at 0.2567 0.7509 0.5841
Mg ×4 at 0.2498 0.0000 0.3292
Mg ×4 at 0.2613 0.5000 0.3267
Zr ×2 at 0.5000 0.5000 0.6716
V ×2 at 0.5000 0.0000 0.6682
Volume 351.2 Å³ per formula unit, formation energy 0.091 eV/atom

---

AgI
Space group F-43m (No. 216), 8 atoms in the conventional cell
Cell: a = 6.488 Å
Ag ×4 at 0.7500 0.2500 0.7500
I ×4 at 0.0000 0.0000 0.0000
Volume 68.3 Å³ per formula unit, formation energy -0.323 eV/atom

---

Li2Fe3SnO8
Space group C2/m (No. 12), 28 atoms in the conventional cell
Cell: a = 10.111 Å, b = 5.961 Å, c = 6.042 Å, β = 124.49 °
Li ×4 at 0.8734 0.0000 0.6331
Fe ×2 at 0.0000 0.5000 0.0000
Fe ×4 at 0.7500 0.2500 0.0000
Sn ×2 at 0.5000 0.0000 0.5000
O ×4 at 0.7215 0.0000 0.2034
O ×8 at 0.0094 0.7287 0.7642
O ×4 at 0.2435 0.5000 0.7723
Volume 150.1 Å³ per formula unit, formation energy -1.790 eV/atom

---

Mg2RhNi
Space group Fm-3m (No. 225), 16 atoms in the conventional cell
Cell: a = 6.101 Å
Mg ×8 at 0.2500 0.2500 0.7500
Ni ×4 at 0.0000 0.0000 0.0000
Rh ×4 at 0.0000 0.0000 0.5000
Volume 56.8 Å³ per formula unit, formation energy -0.317 eV/atom

---

LiCaF3
Space group Pm-3m (No. 221), 5 atoms in the conventional cell
Cell: a = 3.681 Å
Li ×1 at 0.0000 0.0000 0.0000
Ca ×1 at 0.5000 0.5000 0.5000
F ×3 at 0.5000 0.0000 0.0000
Volume 49.9 Å³ per formula unit, formation energy -3.674 eV/atom